## Relaxed crystal structures (calculated, ±0.05 eV per atom)

Y2V2O7
Space group Cm (No. 8), 22 atoms in the conventional cell
Cell: a = 6.623 Å, b = 9.403 Å, c = 5.130 Å, β = 100.74 °
Y ×4 at 0.5004 0.1884 0.4977; neighbours 6 O at 2.20–2.29 Å
V ×2 at 0.7518 0.0000 0.0963; neighbours 5 O at 1.80–2.38 Å
V ×2 at 0.2408 0.0000 0.8983; neighbours 5 O at 1.77–2.45 Å
O ×4 at 0.7717 0.1600 0.2939; neighbours 1 V at 1.81 Å, 2 Y at 2.20–2.26 Å
O ×2 at 0.5812 0.0000 0.7756; neighbours 2 V at 1.81–2.45 Å, 2 Y at 2.27 Å
O ×2 at 0.4218 0.0000 0.2176; neighbours 2 V at 1.84–2.38 Å, 2 Y at 2.28 Å
O ×2 at 0.9992 0.0000 1.0000; neighbours 2 V at 1.77–1.80 Å
O ×4 at 0.2306 0.1620 0.7144; neighbours 1 V at 1.79 Å, 2 Y at 2.22–2.29 Å
Volume 157.0 Å³ per formula unit, formation energy -34.79 eV per formula unit

---

Cu2OF2
Space group C2/c (No. 15), 60 atoms in the conventional cell
Cell: a = 8.907 Å, b = 5.201 Å, c = 13.823 Å, β = 92.23 °
Cu ×8 at 0.5081 0.5647 0.6520; neighbours 2 O at 1.93–1.98 Å, 3 F at 1.96–2.17 Å
Cu ×8 at 0.6415 0.0684 0.8169; neighbours 2 O at 1.92–1.99 Å, 4 F at 1.96–2.25 Å
Cu ×8 at 0.6523 0.0208 0.5147; neighbours 2 O at 1.91–1.95 Å, 3 F at 1.94–2.27 Å
O ×8 at 0.5083 0.8981 0.9097; neighbours 4 Cu at 1.91–1.99 Å
O ×4 at 0.5000 0.2892 0.7500; neighbours 4 Cu at 1.92–1.98 Å
F ×8 at 0.6753 0.7087 0.7368; neighbours 3 Cu at 1.96–2.20 Å
F ×8 at 0.1650 0.9075 0.9171; neighbours 3 Cu at 1.94–2.25 Å
F ×8 at 0.2055 0.9028 0.5871; neighbours 4 Cu at 1.97–2.27 Å
Volume 53.3 Å³ per formula unit, formation energy -6.85 eV per formula unit

---

LiBaNi3V2H2O10
Space group Cm (No. 8), 38 atoms in the conventional cell
Cell: a = 10.612 Å, b = 5.822 Å, c = 7.673 Å, β = 114.28 °
Ba ×2 at 0.0149 0.0000 0.4938; neighbours 9 O at 2.73–3.15 Å
Li ×2 at 0.1126 0.5000 0.7397; neighbours 4 O at 1.84–1.97 Å
V ×2 at 0.0980 0.5000 0.2727; neighbours 4 O at 1.72–1.82 Å
V ×2 at 0.8863 0.5000 0.7431; neighbours 4 O at 1.67–1.75 Å
Ni ×4 at 0.7819 0.2523 0.0441; neighbours 5 O at 1.93–2.05 Å
Ni ×2 at 0.0106 0.0000 0.0067; neighbours 6 O at 1.97–2.22 Å
H ×2 at 0.2401 0.0000 0.2861; neighbours 1 O at 0.98 Å
H ×2 at 0.7859 0.0000 0.7460; neighbours 1 O at 0.98 Å
O ×4 at 0.9870 0.2516 0.1796; neighbours 1 V at 1.82 Å, 2 Ni at 1.99–2.06 Å, 1 Ba at 2.73 Å
O ×2 at 0.2410 0.5000 0.1992; neighbours 1 V at 1.82 Å, 2 Ni at 2.05 Å, 1 Ba at 2.86 Å
O ×4 at 0.9991 0.7337 0.7940; neighbours 1 V at 1.75 Å, 1 Li at 1.97 Å, 1 Ni at 2.22 Å, 1 Ba at 2.84 Å
O ×2 at 0.7712 0.5000 0.8510; neighbours 1 V at 1.73 Å, 2 Ni at 2.04 Å, 1 Ba at 2.96 Å
O ×2 at 0.7837 0.5000 0.5103; neighbours 1 V at 1.67 Å, 1 Ba at 2.80 Å
O ×2 at 0.1328 0.5000 0.5123; neighbours 1 V at 1.72 Å, 1 Li at 1.84 Å, 2 Ba at 3.15 Å
O ×2 at 0.2130 0.0000 0.1473; neighbours 1 H at 0.98 Å, 3 Ni at 1.93–1.97 Å
O ×2 at 0.8039 0.0000 0.8814; neighbours 1 H at 0.98 Å, 1 Li at 1.87 Å, 3 Ni at 2.00 Å
Volume 216.1 Å³ per formula unit, formation energy -36.93 eV per formula unit

---

Eu2Mo5O18
Space group Pbcn (No. 60), 100 atoms in the conventional cell
Cell: a = 19.038 Å, b = 9.462 Å, c = 9.349 Å
Eu ×8 at 0.3853 0.7333 0.0259; neighbours 8 O at 2.35–2.50 Å
Mo ×8 at 0.9097 0.6433 0.5601; neighbours 4 O at 1.73–1.86 Å
Mo ×4 at 0.0000 0.9669 0.2500; neighbours 4 O at 1.74–1.78 Å
Mo ×8 at 0.8013 0.8703 0.3182; neighbours 5 O at 1.72–2.70 Å
O ×8 at 0.8551 0.7468 0.4324; neighbours 2 Mo at 1.86–1.88 Å
O ×8 at 0.0301 0.0727 0.1102; neighbours 1 Mo at 1.74 Å, 1 Eu at 2.35 Å
O ×8 at 0.5718 0.6387 0.6902; neighbours 2 Mo at 1.78–2.70 Å, 1 Eu at 2.36 Å
O ×8 at 0.6748 0.4542 0.8459; neighbours 1 Mo at 1.74 Å, 1 Eu at 2.43 Å
O ×8 at 0.0040 0.6566 0.9951; neighbours 1 Mo at 1.73 Å, 1 Eu at 2.50 Å
O ×8 at 0.2183 0.3516 0.1113; neighbours 1 Mo at 1.72 Å, 1 Eu at 2.40 Å
O ×8 at 0.7070 0.6736 0.6374; neighbours 1 Mo at 1.75 Å, 1 Eu at 2.40 Å
O ×8 at 0.3824 0.9678 0.9378; neighbours 1 Mo at 1.74 Å, 1 Eu at 2.37 Å
O ×8 at 0.5953 0.7924 0.2333; neighbours 1 Mo at 1.73 Å, 1 Eu at 2.35 Å
Volume 421.0 Å³ per formula unit, formation energy -57.74 eV per formula unit

---

Ho3Os4Al12
Space group P6_3/mmc (No. 194), 38 atoms in the conventional cell
Cell: a = 8.759 Å, c = 9.480 Å
Ho ×6 at 0.3862 0.1931 0.7500; neighbours 11 Al at 2.93–3.20 Å, 6 Os at 3.34–3.77 Å, 2 Ho at 3.69 Å
Al ×4 at 0.6667 0.3333 0.5175; neighbours 3 Os at 2.53 Å, 6 Al at 2.73–3.00 Å, 3 Ho at 3.06 Å
Al ×12 at 0.3264 0.1632 0.0750; neighbours 3 Os at 2.58–2.65 Å, 6 Al at 2.73–2.98 Å, 3 Ho at 3.11–3.20 Å
Al ×6 at 0.1224 0.5612 0.7500; neighbours 2 Os at 2.55 Å, 8 Al at 2.77–3.00 Å, 2 Ho at 3.02 Å
Al ×2 at 0.0000 0.0000 0.7500; neighbours 2 Os at 2.37 Å, 3 Ho at 2.93 Å, 6 Al at 2.98 Å
Os ×6 at 0.0000 0.5000 0.5000; neighbours 8 Al at 2.53–2.65 Å, 4 Ho at 3.34 Å
Os ×2 at 0.0000 0.0000 0.5000; neighbours 8 Al at 2.37–2.58 Å, 6 Ho at 3.77 Å
Volume 314.9 Å³ per formula unit, formation energy -11.52 eV per formula unit

---

MgH16I2O16
Space group P2_1/c (No. 14), 70 atoms in the conventional cell
Cell: a = 10.652 Å, b = 5.427 Å, c = 11.944 Å, β = 112.84 °
Mg ×2 at 0.0000 0.0000 0.5000; neighbours 6 O at 2.05–2.08 Å
H ×4 at 0.6349 0.5977 0.1074; neighbours 1 O at 0.99 Å
H ×4 at 0.4824 0.3622 0.1723; neighbours 1 O at 0.99 Å
H ×4 at 0.7514 0.1710 0.3908; neighbours 1 O at 0.98 Å
H ×4 at 0.8095 0.2637 0.5255; neighbours 1 O at 0.99 Å
H ×4 at 0.7839 0.7712 0.3468; neighbours 1 O at 0.97 Å
H ×4 at 0.8703 0.5504 0.4189; neighbours 1 O at 0.97 Å
H ×4 at 0.1112 0.1699 0.3425; neighbours 1 O at 0.97 Å
H ×4 at 0.9516 0.1557 0.2711; neighbours 1 O at 0.97 Å
I ×4 at 0.6200 0.0403 0.1225; neighbours 6 O at 1.78–1.98 Å, 1 I at 3.08 Å
O ×4 at 0.6351 0.9637 0.2740; neighbours 1 I at 1.80 Å
O ×4 at 0.6939 0.7336 0.1018; neighbours 1 H at 0.99 Å, 1 I at 1.90 Å
O ×4 at 0.7794 0.1842 0.1492; neighbours 1 I at 1.78 Å
O ×4 at 0.5431 0.3554 0.1272; neighbours 1 H at 0.99 Å, 1 I at 1.91 Å
O ×4 at 0.5626 0.0999 0.9462; neighbours 2 I at 1.95–1.98 Å
O ×4 at 0.8342 0.2325 0.4551; neighbours 2 H at 0.98 Å, 1 Mg at 2.06 Å
O ×4 at 0.8768 0.7202 0.3957; neighbours 2 H at 0.97 Å, 1 Mg at 2.08 Å
O ×4 at 0.0263 0.1211 0.3477; neighbours 2 H at 0.97 Å, 1 Mg at 2.05 Å
Volume 318.1 Å³ per formula unit, formation energy -35.22 eV per formula unit

## Relaxed crystal structures (±1.2 kcal/mol per atom)

### Dy3Co29B10Si4
Space group P4/nmm (No. 129), 92 atoms in the conventional cell, origin choice 2
Cell: a = 11.103 Å, c = 7.793 Å
Dy ×4 at 0.5000 0.5000 0.0000
Dy ×2 at 0.2500 0.7500 0.5000
Co ×8 at 0.7500 0.5215 0.4737
Co ×16 at 0.0883 0.5755 0.3356
Co ×8 at 0.7500 0.5851 0.9722
Co ×8 at 0.6339 0.6339 0.2496
Co ×8 at 0.2500 0.6396 0.1121
Co ×8 at 0.6400 0.6400 0.6998
Co ×2 at 0.7500 0.7500 0.4657
Si ×8 at 0.2500 0.5692 0.8253
B ×8 at 0.5638 0.5638 0.4834
B ×8 at 0.2500 0.5052 0.2630
B ×2 at 0.7500 0.7500 0.1068
B ×2 at 0.7500 0.7500 0.8526
Volume 480.4 Å³ per formula unit, formation energy -401 kcal/mol
Same arrangement of atoms: Er3Co29B10Si4

### CaYNb2O7
Space group Cm (No. 8), 44 atoms in the conventional cell
Cell: a = 12.459 Å, b = 7.121 Å, c = 7.378 Å, β = 124.36 °
Ca ×4 at 0.2467 0.2491 0.9908
Y ×2 at 0.9960 0.5000 0.4865
Y ×2 at 0.9915 0.5000 0.9821
Nb ×4 at 0.7621 0.2277 0.5174
Nb ×2 at 0.0135 0.0000 0.0432
Nb ×2 at 0.9942 0.0000 0.5222
O ×2 at 0.8787 0.5000 0.1216
O ×2 at 0.1124 0.5000 0.8534
O ×2 at 0.9260 0.0000 0.1810
O ×2 at 0.8276 0.5000 0.5808
O ×4 at 0.1239 0.2019 0.5704
O ×4 at 0.6265 0.2924 0.1766
O ×2 at 0.0759 0.0000 0.8315
O ×2 at 0.1505 0.5000 0.3981
O ×4 at 0.8772 0.7770 0.4102
O ×4 at 0.3804 0.7026 0.8344
Volume 135.1 Å³ per formula unit, formation energy -831 kcal/mol

### HoPt2Si
Space group Pnma (No. 62), 16 atoms in the conventional cell
Cell: a = 7.269 Å, b = 6.895 Å, c = 5.399 Å
Ho ×4 at 0.9718 0.2500 0.3668
Si ×4 at 0.6197 0.2500 0.6345
Pt ×8 at 0.8199 0.0511 0.9069
Volume 67.7 Å³ per formula unit, formation energy -109 kcal/mol

### ZnBr2
Space group R-3m (No. 166), 9 atoms in the conventional cell
Cell: a = 3.723 Å, c = 18.561 Å
Zn ×3 at 0.0000 0.0000 0.0000
Br ×6 at 0.0000 0.0000 0.2542
Volume 74.3 Å³ per formula unit, formation energy -73 kcal/mol
Same arrangement of atoms: NiBr2, NbS2, FeCl2, MnCl2

### MgGd2S4
Space group I-42d (No. 122), 28 atoms in the conventional cell
Cell: a = 8.126 Å, c = 8.545 Å
Gd ×8 at 0.6277 0.2500 0.6250
Mg ×4 at 0.5000 0.0000 0.2500
S ×16 at 0.1950 0.0685 0.1907
Volume 141.1 Å³ per formula unit, formation energy -343 kcal/mol
Same arrangement of atoms: CdLa2Se4, MgCe2Se4, MgCe2S4, MgPr2Se4

### SrEuHf4O12
Space group P1 (No. 1), 18 atoms in the conventional cell
Cell: a = 5.517 Å, b = 6.007 Å, c = 7.949 Å, α = 90.83 °, β = 90.32 °, γ = 92.35 °
Sr ×1 at 0.0075 0.9206 0.5035
Eu ×1 at 0.5146 0.5893 0.9899
Hf ×1 at 0.4908 0.0348 0.7521
Hf ×1 at 0.4907 0.0496 0.2490
Hf ×1 at 0.0006 0.4534 0.2525
Hf ×1 at 0.0197 0.4696 0.7460
O ×1 at 0.6879 0.3242 0.8062
O ×1 at 0.3068 0.7138 0.7394
O ×1 at 0.2951 0.7126 0.2604
O ×1 at 0.6647 0.3374 0.1953
O ×1 at 0.7828 0.7740 0.7767
O ×1 at 0.1829 0.1846 0.7169
O ×1 at 0.1659 0.1711 0.2825
O ×1 at 0.7813 0.7760 0.2234
O ×1 at 0.4755 0.9644 0.0036
O ×1 at 0.5713 0.0092 0.4966
O ×1 at 0.1044 0.5042 0.0075
O ×1 at 0.9629 0.5165 0.4986
Volume 263.2 Å³ per formula unit, formation energy -1295 kcal/mol